## Relaxed crystal structures (computed, machine-learned potential, ±0.03 eV per atom)

CsEuCl3
Space group Pm-3m (No. 221), 5 atoms in the conventional cell
Cell: a = 5.600 Å
Cs ×1 at 0.5000 0.5000 0.5000; neighbours 12 Cl at 3.96 Å
Eu ×1 at 0.0000 0.0000 0.0000; neighbours 6 Cl at 2.80 Å
Cl ×3 at 0.0000 0.0000 0.5000; neighbours 2 Eu at 2.80 Å, 4 Cs at 3.96 Å
Volume 175.6 Å³ per formula unit, formation energy -13.07 eV per formula unit

CsEuCl3
Space group Pnma (No. 62), 20 atoms in the conventional cell
Cell: a = 7.938 Å, b = 11.114 Å, c = 7.762 Å
Cs ×4 at 0.9488 0.7500 0.5133; neighbours 9 Cl at 3.46–4.37 Å
Eu ×4 at 0.5000 0.5000 0.5000; neighbours 6 Cl at 2.84 Å
Cl ×8 at 0.7071 0.5374 0.7949; neighbours 2 Eu at 2.85 Å, 3 Cs at 3.46–3.82 Å
Cl ×4 at 0.0144 0.7500 0.0717; neighbours 2 Eu at 2.84 Å, 3 Cs at 3.47–4.37 Å
Volume 171.2 Å³ per formula unit, formation energy -13.18 eV per formula unit

Cs2EuCl5
Space group Pnma (No. 62), 32 atoms in the conventional cell
Cell: a = 9.437 Å, b = 7.470 Å, c = 15.138 Å
Cs ×4 at 0.1724 0.7500 0.4150; neighbours 10 Cl at 3.50–3.83 Å
Cs ×4 at 0.4701 0.7500 0.7089; neighbours 10 Cl at 3.39–3.74 Å
Eu ×4 at 0.1868 0.7500 0.0669; neighbours 6 Cl at 2.60–2.76 Å
Cl ×4 at 0.0182 0.7500 0.2050; neighbours 1 Eu at 2.63 Å, 4 Cs at 3.50–3.74 Å
Cl ×8 at 0.3468 0.0131 0.1190; neighbours 1 Eu at 2.60 Å, 4 Cs at 3.56–3.73 Å
Cl ×4 at 0.2909 0.7500 0.9034; neighbours 1 Eu at 2.66 Å, 4 Cs at 3.39–3.76 Å
Cl ×4 at 0.0000 0.5000 0.0000; neighbours 2 Eu at 2.76 Å, 4 Cs at 3.68–3.83 Å
Volume 266.8 Å³ per formula unit, formation energy -19.31 eV per formula unit

Cs2KEuCl6
Space group Fm-3m (No. 225), 40 atoms in the conventional cell
Cell: a = 11.130 Å
Cs ×8 at 0.2500 0.2500 0.7500; neighbours 12 Cl at 3.94 Å
K ×4 at 0.0000 0.5000 0.0000; neighbours 6 Cl at 2.92 Å
Eu ×4 at 0.0000 0.5000 0.5000; neighbours 6 Cl at 2.65 Å
Cl ×24 at 0.7379 0.5000 0.0000; neighbours 1 Eu at 2.65 Å, 1 K at 2.92 Å, 4 Cs at 3.94 Å
Volume 344.7 Å³ per formula unit, formation energy -23.77 eV per formula unit

Cs2RbEuCl6
Space group Fm-3m (No. 225), 40 atoms in the conventional cell
Cell: a = 11.374 Å
Cs ×8 at 0.2500 0.2500 0.7500; neighbours 12 Cl at 4.03 Å
Rb ×4 at 0.0000 0.5000 0.0000; neighbours 6 Cl at 3.04 Å
Eu ×4 at 0.0000 0.0000 0.0000; neighbours 6 Cl at 2.65 Å
Cl ×24 at 0.7330 0.5000 0.0000; neighbours 1 Eu at 2.65 Å, 1 Rb at 3.04 Å, 4 Cs at 4.03 Å
Volume 367.8 Å³ per formula unit, formation energy -23.53 eV per formula unit

CsEuTa6Cl18
Space group P-31c (No. 163), 52 atoms in the conventional cell
Cell: a = 9.218 Å, c = 17.198 Å
Cs ×2 at 0.3333 0.6667 0.7500; neighbours 12 Cl at 3.59–3.90 Å
Eu ×2 at 0.6667 0.3333 0.7500; neighbours 6 Cl at 2.89 Å
Ta ×12 at 0.8321 0.0265 0.5691; neighbours 5 Cl at 2.43–2.57 Å
Cl ×12 at 0.6198 0.0536 0.6559; neighbours 1 Ta at 2.57 Å, 1 Eu at 2.89 Å, 1 Cs at 3.59 Å
Cl ×12 at 0.0303 0.2270 0.6620; neighbours 2 Ta at 2.44 Å, 1 Cs at 3.90 Å
Cl ×12 at 0.2584 0.4233 0.5001; neighbours 2 Ta at 2.43 Å
Volume 632.7 Å³ per formula unit, formation energy -45.09 eV per formula unit